Sr3Mo2N4 polymorphs (computed, ±6 kJ/mol)

A) C2/c, 145.4 Å³ per formula unit, energy above the lowest 118.7 kJ/mol; a = 11.604 Å, b = 8.791 Å, c = 5.704 Å, β = 91.9 °
   Sr (0.616, 0.369, 0.529): 6 N at 2.68–2.93 Å
   Sr (0.500, 0.103, 0.250): 6 N at 2.65–2.79 Å
   Mo (0.299, 0.873, 0.088): 4 N at 1.95–2.09 Å, 1 Mo at 2.64 Å
   N (0.624, 0.326, 0.020): 2 Mo at 2.07–2.09 Å, 5 Sr at 2.68–2.93 Å
   N (0.333, 0.932, 0.414): 2 Mo at 1.95–2.03 Å, 4 Sr at 2.65–2.73 Å
B) Pnna, 150.4 Å³ per formula unit, energy above the lowest 0.0 kJ/mol; a = 5.952 Å, b = 10.405 Å, c = 9.717 Å
   Sr (0.119, 0.659, 0.921): 6 N at 2.56–3.37 Å
   Sr (0.250, 0.000, 0.898): 6 N at 2.73–2.93 Å
   Mo (0.250, 0.000, 0.236): 4 N at 1.94–2.01 Å, 2 Mo at 2.70 Å
   Mo (0.128, 0.750, 0.250): 4 N at 2.04–2.12 Å, 2 Mo at 2.70 Å
   N (0.336, 0.848, 0.121): 2 Mo at 2.01–2.04 Å, 5 Sr at 2.62–3.37 Å
   N (0.006, 0.922, 0.340): 2 Mo at 1.94–2.12 Å, 4 Sr at 2.56–2.89 Å

---

Sr2CoMoO6 polymorphs

1) Fm-3m, 122.0 Å³ per formula unit, energy above the lowest 7.9 kJ/mol
   Sr: 12 O at 2.78 Å
   Co: 6 O at 2.03 Å
   Mo: 6 O at 1.90 Å
   O: 1 Mo at 1.90 Å, 1 Co at 2.03 Å, 4 Sr at 2.78 Å
2) I4/m, 121.6 Å³ per formula unit, energy above the lowest 0.0 kJ/mol
   Sr: 12 O at 2.59–3.02 Å
   Co: 6 O at 2.05–2.07 Å
   Mo: 6 O at 1.91 Å
   O: 1 Mo at 1.91 Å, 1 Co at 2.07 Å, 4 Sr at 2.76 Å
   O: 1 Mo at 1.91 Å, 1 Co at 2.05 Å, 4 Sr at 2.59–3.02 Å

---

Sr2FeMoO6 polymorphs (±7 meV/atom)

A) Fm-3m, 121.2 Å³ per formula unit, energy above the lowest 3 meV/atom; a = 7.856 Å
   Sr: 12 O at 2.78 Å
   Fe: 6 O at 2.00 Å
   Mo: 6 O at 1.93 Å
   O: 1 Mo at 1.93 Å, 1 Fe at 2.00 Å, 4 Sr at 2.78 Å
B) P4/n, 120.9 Å³ per formula unit, energy above the lowest 3 meV/atom; a = 5.531 Å, c = 39.526 Å
   Sr: 12 O at 2.61–2.96 Å
   Fe: 6 O at 1.92–2.07 Å
   Mo: 6 O at 1.91–2.01 Å
   O: 0 to 2 Fe at 1.92–2.07 Å, 4 Sr at 2.61–2.96 Å, 0 to 2 Mo at 1.91–2.01 Å
C) P4/n, 120.9 Å³ per formula unit, energy above the lowest 3 meV/atom; a = 5.530 Å, c = 47.432 Å
   Sr: 12 O at 2.61–2.97 Å
   Fe: 6 O at 1.92–2.07 Å
   Mo: 6 O at 1.91–2.01 Å
   O: 0 to 2 Fe at 1.92–2.07 Å, 4 Sr at 2.61–2.97 Å, 0 to 2 Mo at 1.91–2.01 Å
D) I4/m, 120.9 Å³ per formula unit, energy above the lowest 0 meV/atom; a = 5.530 Å, c = 7.904 Å
   Sr: 12 O at 2.62–2.95 Å
   Fe: 6 O at 2.01 Å
   Mo: 6 O at 1.93 Å
   O: 1 Mo at 1.93 Å, 1 Fe at 2.01 Å, 4 Sr at 2.62–2.95 Å

---

Crystal structures (±5 kJ/mol per atom)

Sr2VMoO6
Space group P4/mbm (No. 127), 20 atoms in the conventional cell
Cell: a = 5.513 Å, c = 7.794 Å
Sr ×4 at 0.0000 0.5000 0.2332; neighbours 12 O at 2.66–2.86 Å
V ×2 at 0.0000 0.0000 0.0000; neighbours 6 O at 1.94 Å
Mo ×2 at 0.5000 0.5000 0.5000; neighbours 6 O at 1.95 Å
O ×4 at 0.5000 0.5000 0.2485; neighbours 1 V at 1.94 Å, 1 Mo at 1.96 Å, 4 Sr at 2.76 Å
O ×4 at 0.7502 0.7498 0.0000; neighbours 2 V at 1.95 Å, 4 Sr at 2.66 Å
O ×4 at 0.7475 0.7525 0.5000; neighbours 2 Mo at 1.95 Å, 4 Sr at 2.84–2.86 Å
Volume 118.5 Å³ per formula unit, formation energy -2732 kJ/mol

LiBi4B3O11
Space group C2/c (No. 15), 76 atoms in the conventional cell
Cell: a = 9.004 Å, b = 9.036 Å, c = 12.432 Å, β = 100.75 °
Li ×4 at 0.0000 0.0907 0.2500; neighbours 4 O at 2.05–2.07 Å
Bi ×8 at 0.2624 0.3194 0.1706; neighbours 5 O at 2.09–2.61 Å
Bi ×8 at 0.1083 0.6971 0.0757; neighbours 6 O at 2.08–2.69 Å
B ×8 at 0.3450 0.4998 0.4240; neighbours 3 O at 1.36–1.39 Å
B ×4 at 0.0000 0.5063 0.2500; neighbours 3 O at 1.38 Å
O ×8 at 0.4151 0.4370 0.3459; neighbours 1 B at 1.38 Å, 1 Li at 2.07 Å, 2 Bi at 2.40–2.58 Å
O ×8 at 0.2915 0.3967 0.4911; neighbours 1 B at 1.39 Å, 2 Bi at 2.24–2.28 Å
O ×8 at 0.7060 0.6906 0.2962; neighbours 1 Li at 2.05 Å, 2 Bi at 2.08 Å
O ×8 at 0.6668 0.6472 0.0572; neighbours 1 B at 1.36 Å, 1 Bi at 2.17 Å
O ×8 at 0.0491 0.4370 0.1642; neighbours 1 B at 1.38 Å, 2 Bi at 2.18–2.69 Å
O ×4 at 0.0000 0.6604 0.2500; neighbours 1 B at 1.39 Å, 4 Bi at 2.56–2.61 Å
Volume 248.4 Å³ per formula unit, formation energy -3396 kJ/mol

NiCu2Sb
Space group Fm-3m (No. 225), 16 atoms in the conventional cell
Cell: a = 6.054 Å
Cu ×8 at 0.7500 0.2500 0.7500; neighbours 4 Ni at 2.62 Å, 4 Sb at 2.62 Å, 6 Cu at 3.03 Å
Ni ×4 at 0.0000 0.0000 0.0000; neighbours 8 Cu at 2.62 Å, 6 Sb at 3.03 Å
Sb ×4 at 0.5000 0.0000 0.0000; neighbours 8 Cu at 2.62 Å, 6 Ni at 3.03 Å
Volume 55.5 Å³ per formula unit, formation energy 22 kJ/mol
Same arrangement of atoms: TiTaMo2, WTc2Al, MgTm2Ir, VWTc2

---

SrMg14Mo polymorphs (±7 meV/atom)

a) P-6m2, 372.8 Å³ per formula unit, relative energy 0 meV/atom
   Sr: 12 Mg at 3.24–3.35 Å
   Mg: 10 to 12 Mg at 3.01–3.39 Å, 0 to 2 Sr at 3.24–3.35 Å, 0 to 2 Mo at 2.96–3.24 Å
   Mo: 12 Mg at 2.96–3.24 Å

b) Amm2, 373.2 Å³ per formula unit, relative energy 8 meV/atom
   Sr: 10 Mg at 3.20–3.29 Å, 2 Mo at 3.21 Å
   Mg: 8 to 12 Mg at 3.03–3.42 Å, 0 to 2 Mo at 2.93–3.58 Å, 0 to 2 Sr at 3.20–3.29 Å
   Mo: 10 Mg at 2.93–3.58 Å, 2 Sr at 3.21 Å

---

Sr2MgMoO6 polymorphs (±1.5 kcal/mol)

1) Fm-3m, 121.3 Å³ per formula unit, relative energy 1.2 kcal/mol
   Sr: 12 O at 2.78 Å
   Mg: 6 O at 2.03 Å
   Mo: 6 O at 1.90 Å
   O: 1 Mo at 1.90 Å, 1 Mg at 2.03 Å, 4 Sr at 2.78 Å
2) I4/m, 121.2 Å³ per formula unit, relative energy 0.0 kcal/mol
   Sr: 12 O at 2.60–2.98 Å
   Mg: 6 O at 2.04 Å
   Mo: 6 O at 1.90 Å
   O: 1 Mo at 1.91 Å, 1 Mg at 2.05 Å, 4 Sr at 2.77 Å
   O: 1 Mo at 1.90 Å, 1 Mg at 2.04 Å, 4 Sr at 2.60–2.98 Å

---

SrMo6S8 polymorphs (±2 kcal/mol)

A) P-1, 298.3 Å³ per formula unit, relative energy 155.4 kcal/mol; a = 6.494 Å, b = 6.835 Å, c = 7.596 Å, α = 76.4 °, β = 66.8 °, γ = 77.6 °
   Sr (0.000, 0.000, 0.000): 6 S at 2.85–2.91 Å
   Mo (0.548, 0.697, 0.031): 4 S at 2.29–2.48 Å, 1 Mo at 2.68 Å
   Mo (0.412, 0.679, 0.416): 4 S at 2.30–2.42 Å, 3 Mo at 2.68–2.80 Å
   Mo (0.130, 0.537, 0.793): 4 S at 2.31–2.46 Å, 1 Mo at 2.80 Å
   S (0.515, 0.987, 0.189): 3 Mo at 2.42–2.48 Å, 1 Sr at 2.91 Å
   S (0.737, 0.635, 0.483): 3 Mo at 2.30–2.41 Å
   S (0.859, 0.130, 0.365): 2 Mo at 2.31 Å, 1 Sr at 2.85 Å
   S (0.213, 0.588, 0.067): 4 Mo at 2.29–2.46 Å, 1 Sr at 2.88 Å

B) P-1, 279.9 Å³ per formula unit, relative energy 0.0 kcal/mol; a = 6.503 Å, b = 6.559 Å, c = 6.567 Å, α = 89.0 °, β = 89.0 °, γ = 88.4 °
   Sr (0.000, 0.000, 0.000): 8 S at 2.84–3.12 Å
   Mo (0.418, 0.228, 0.563): 5 S at 2.37–2.58 Å, 4 Mo at 2.64–2.72 Å
   Mo (0.768, 0.437, 0.580): 5 S at 2.41–2.59 Å, 4 Mo at 2.64–2.69 Å
   Mo (0.437, 0.582, 0.772): 5 S at 2.38–2.58 Å, 4 Mo at 2.64–2.72 Å
   S (0.875, 0.616, 0.255): 4 Mo at 2.44–2.59 Å, 1 Sr at 3.12 Å
   S (0.256, 0.876, 0.619): 4 Mo at 2.44–2.58 Å, 1 Sr at 3.09 Å
   S (0.752, 0.758, 0.754): 3 Mo at 2.37–2.41 Å, 1 Sr at 2.84 Å
   S (0.616, 0.257, 0.875): 4 Mo at 2.45–2.58 Å, 1 Sr at 3.09 Å

---

Sr2NiMoO6 polymorphs (±6 kJ/mol)

a) Fm-3m, 120.1 Å³ per formula unit, energy above the lowest 5.0 kJ/mol
   Sr: 12 O at 2.77 Å
   Ni: 6 O at 2.02 Å
   Mo: 6 O at 1.90 Å
   O: 1 Mo at 1.90 Å, 1 Ni at 2.02 Å, 4 Sr at 2.77 Å

b) I4/m, 119.9 Å³ per formula unit, energy above the lowest 0.0 kJ/mol
   Sr: 12 O at 2.59–2.97 Å
   Ni: 6 O at 2.03 Å
   Mo: 6 O at 1.90 Å
   O: 1 Mo at 1.91 Å, 1 Ni at 2.04 Å, 4 Sr at 2.75 Å
   O: 1 Mo at 1.90 Å, 1 Ni at 2.03 Å, 4 Sr at 2.59–2.97 Å

---

Mg14TiMo polymorphs (±7 meV/atom)

A) P-6m2, 337.0 Å³ per formula unit, relative energy 30 meV/atom; a = 6.267 Å, c = 9.909 Å
   Mg: 10 to 12 Mg at 2.98–3.28 Å, 0 to 2 Ti at 3.07–3.13 Å, 0 to 2 Mo at 2.97–3.13 Å
   Ti: 12 Mg at 3.07–3.13 Å
   Mo: 12 Mg at 2.97–3.13 Å

B) Amm2, 337.5 Å³ per formula unit, relative energy 0 meV/atom; a = 10.058 Å, b = 6.084 Å, c = 11.030 Å
   Mg: 8 to 12 Mg at 2.99–3.26 Å, 0 to 2 Ti at 2.99–3.16 Å, 0 to 2 Mo at 2.92–3.16 Å
   Ti: 10 Mg at 2.99–3.16 Å, 2 Mo at 3.04 Å
   Mo: 10 Mg at 2.92–3.16 Å, 2 Ti at 3.04 Å

---

Crystal structure (±0.7 kcal/mol per atom)

TiMoO4
Space group Cmmm (No. 65), 12 atoms in the conventional cell
Cell: a = 6.563 Å, b = 6.714 Å, c = 2.914 Å
Ti ×2 at 0.0000 0.0000 0.0000; neighbours 6 O at 1.94–1.96 Å
Mo ×2 at 0.5000 0.0000 0.5000; neighbours 6 O at 2.00–2.02 Å
O ×4 at 0.0000 0.2927 0.0000; neighbours 1 Ti at 1.96 Å, 2 Mo at 2.02 Å
O ×4 at 0.8041 0.0000 0.5000; neighbours 2 Ti at 1.94 Å, 1 Mo at 2.00 Å
Volume 64.2 Å³ per formula unit, formation energy −354 kcal/mol